JNiAl in P-62m (No. 189): J = Dy, Ho, Yb and Lu (calculated, ±1.2 kcal/mol per atom)

- DyNiAl: a 6.972 Å, c 3.818 Å, volume per formula unit 53.6 Å³, formation energy from the elements −43 kcal/mol
- HoNiAl: a 6.994 Å, c 3.759 Å, volume per formula unit 53.1 Å³, formation energy from the elements −43 kcal/mol
- YbNiAl: a 6.838 Å, c 3.888 Å, volume per formula unit 52.5 Å³, formation energy from the elements −30 kcal/mol
- LuNiAl: a 6.944 Å, c 3.694 Å, volume per formula unit 51.4 Å³, formation energy from the elements −43 kcal/mol


TNiSn2 in Pnma (No. 62): T = Tb, Dy, Ho, Er, Tm and Lu (±0.05 eV/atom)

| compound | a (Å) | b (Å) | c (Å) | energy of formation (eV/atom) |
| --- | --- | --- | --- | --- |
| TbNiSn2 | 15.938 | 4.408 | 14.462 | -0.690 |
| DyNiSn2 | 15.931 | 4.395 | 14.421 | -0.686 |
| HoNiSn2 | 15.908 | 4.387 | 14.383 | -0.679 |
| ErNiSn2 | 15.887 | 4.378 | 14.347 | -0.668 |
| TmNiSn2 | 15.867 | 4.380 | 14.289 | -0.652 |
| LuNiSn2 | 15.802 | 4.361 | 14.241 | -0.609 |


ENp3 in I4/mmm (No. 139): E = Tb, Dy, Ho and Er (±0.07 eV per atom)

compound,a (Å),c (Å),volume per formula unit (Å³),E–Np distance (Å),formation energy from the elements (eV per formula unit)
TbNp3,4.646,9.333,100.7,3.29,1.29
DyNp3,4.642,9.285,100.0,3.28,1.24
HoNp3,4.639,9.309,100.2,3.28,1.27
ErNp3,4.638,9.314,100.2,3.28,1.26


EOsB2 in Pnma (No. 62): E = Gd, Tb, Dy, Ho, Er, Tm, Yb and Lu (±5 kJ/mol per atom)

| compound | a (Å) | b (Å) | c (Å) | volume per formula unit (Å³) | E–B distance (Å) | formation energy (kJ/mol) |
| --- | --- | --- | --- | --- | --- | --- |
| GdOsB2 | 5.904 | 5.321 | 6.392 | 50.2 | 2.62 | -201 |
| TbOsB2 | 5.874 | 5.303 | 6.358 | 49.5 | 2.60 | -216 |
| DyOsB2 | 5.857 | 5.285 | 6.340 | 49.1 | 2.59 | -227 |
| HoOsB2 | 5.839 | 5.273 | 6.323 | 48.7 | 2.58 | -234 |
| ErOsB2 | 5.823 | 5.262 | 6.308 | 48.3 | 2.57 | -239 |
| TmOsB2 | 5.803 | 5.246 | 6.301 | 48.0 | 2.56 | -240 |
| YbOsB2 | 5.781 | 5.236 | 6.296 | 47.7 | 2.55 | -178 |
| LuOsB2 | 5.768 | 5.230 | 6.279 | 47.3 | 2.54 | -243 |


TP5O14 in C2/c (No. 15): T = Dy, Ho, Er, Tm and Lu (±0.03 eV/atom)

| compound | a (Å) | b (Å) | c (Å) | β (°) | volume per formula unit (Å³) | T–O distance (Å) | formation energy (eV/atom) |
| --- | --- | --- | --- | --- | --- | --- | --- |
| DyP5O14 | 12.856 | 12.736 | 12.402 | 91.3 | 253.8 | 2.28 | -2.666 |
| HoP5O14 | 12.838 | 12.714 | 12.372 | 91.3 | 252.3 | 2.26 | -2.668 |
| ErP5O14 | 12.822 | 12.697 | 12.350 | 91.3 | 251.3 | 2.25 | -2.670 |
| TmP5O14 | 12.798 | 12.684 | 12.323 | 91.2 | 250.0 | 2.24 | -2.666 |
| LuP5O14 | 12.772 | 12.647 | 12.279 | 91.2 | 247.8 | 2.22 | -2.660 |


RPO4 in I4_1/amd (No. 141): R = Nd, Gd, Dy, Ho, Er, Tm, Yb and Lu

compound  a (Å)  c (Å)  energy of formation (eV/atom)
NdPO4     7.067  6.175  -3.353
GdPO4     6.951  6.078  -3.372
DyPO4     6.894  6.025  -3.395
HoPO4     6.869  6.001  -3.406
ErPO4     6.845  5.983  -3.416
TmPO4     6.821  5.965  -3.408
YbPO4     6.800  5.950  -3.296
LuPO4     6.771  5.931  -3.404